## Relaxed crystal structures (computed, from a machine-learned potential, ±0.03 eV/atom)

### Li3Sn2P3O12
Space group P2_1/c (No. 14), 80 atoms in the conventional cell
Cell: a = 8.475 Å, b = 8.665 Å, c = 15.863 Å, β = 119.62 °
Li ×4 at 0.6738 0.1045 0.7814; neighbours 4 O at 1.86–2.03 Å
Li ×4 at 0.1806 0.7590 0.3638; neighbours 4 O at 1.91–2.09 Å
Li ×4 at 0.5121 0.7832 0.6988; neighbours 4 O at 1.87–2.06 Å
Sn ×4 at 0.3243 0.0629 0.5401; neighbours 4 O at 2.07–2.75 Å
Sn ×4 at 0.1558 0.4556 0.4077; neighbours 6 O at 1.99–2.06 Å
P ×4 at 0.9128 0.2523 0.9701; neighbours 4 O at 1.50–1.56 Å
P ×4 at 0.1675 0.0942 0.3098; neighbours 4 O at 1.51–1.54 Å
P ×4 at 0.5066 0.4191 0.6316; neighbours 4 O at 1.50–1.57 Å
O ×4 at 0.0756 0.8632 0.1022; neighbours 1 P at 1.56 Å, 1 Li at 2.03 Å, 1 Sn at 2.05 Å
O ×4 at 0.9232 0.6447 0.9824; neighbours 1 P at 1.50 Å, 1 Sn at 2.07 Å
O ×4 at 0.3605 0.5792 0.4099; neighbours 1 P at 1.56 Å, 1 Sn at 2.02 Å, 1 Li at 2.05 Å
O ×4 at 0.6885 0.9294 0.7183; neighbours 1 P at 1.51 Å, 2 Li at 1.86 Å
O ×4 at 0.7381 0.3461 0.9133; neighbours 1 P at 1.53 Å, 1 Li at 2.06 Å, 1 Sn at 2.18 Å
O ×4 at 0.8982 0.1613 0.0490; neighbours 1 P at 1.54 Å, 1 Li at 2.00 Å, 1 Sn at 2.04 Å
O ×4 at 0.1877 0.9755 0.3871; neighbours 1 P at 1.54 Å, 1 Li at 1.91 Å, 1 Sn at 2.24 Å
O ×4 at 0.3161 0.3800 0.5421; neighbours 1 P at 1.57 Å, 2 Sn at 1.99–2.75 Å
O ×4 at 0.1839 0.2581 0.3504; neighbours 1 P at 1.54 Å, 1 Sn at 2.01 Å
O ×4 at 0.5574 0.2834 0.7005; neighbours 1 P at 1.52 Å, 2 Li at 1.94–1.96 Å
O ×4 at 0.9756 0.0740 0.2216; neighbours 1 P at 1.54 Å, 1 Sn at 2.06 Å, 1 Li at 2.09 Å
O ×4 at 0.4979 0.5706 0.6749; neighbours 1 P at 1.50 Å, 2 Li at 1.87–1.92 Å
Volume 253.2 Å³ per formula unit, formation energy -2.389 eV/atom

### Li5SnP4O14
Space group P-1 (No. 2), 48 atoms in the conventional cell
Cell: a = 6.602 Å, b = 8.757 Å, c = 9.556 Å, α = 83.13 °, β = 78.04 °, γ = 72.48 °
Li ×2 at 0.3420 0.2085 0.2022; neighbours 4 O at 1.95–2.11 Å
Li ×2 at 0.2928 0.2437 0.5785; neighbours 5 O at 1.97–2.26 Å
Li ×2 at 0.7862 0.2563 0.0947; neighbours 5 O at 1.98–2.33 Å
Li ×2 at 0.0630 0.5194 0.1222; neighbours 4 O at 1.93–2.09 Å
Li ×2 at 0.3502 0.4470 0.3554; neighbours 4 O at 1.96–2.04 Å
Sn ×2 at 0.8573 0.1619 0.7224; neighbours 5 O at 2.07–2.21 Å
P ×2 at 0.1919 0.1285 0.9424; neighbours 4 O at 1.48–1.61 Å
P ×2 at 0.6866 0.1332 0.4207; neighbours 4 O at 1.50–1.60 Å
P ×2 at 0.4223 0.3642 0.9100; neighbours 4 O at 1.50–1.62 Å
P ×2 at 0.9037 0.3820 0.4099; neighbours 4 O at 1.50–1.62 Å
O ×2 at 0.1900 0.0343 0.6247; neighbours 1 P at 1.51 Å, 1 Li at 2.11 Å, 1 Sn at 2.21 Å
O ×2 at 0.1383 0.1661 0.0975; neighbours 1 P at 1.50 Å, 2 Li at 1.97–2.22 Å
O ×2 at 0.7483 0.0412 0.0921; neighbours 1 P at 1.48 Å, 1 Li at 1.98 Å
O ×2 at 0.6497 0.1430 0.5830; neighbours 1 P at 1.53 Å, 1 Sn at 2.15 Å, 1 Li at 2.26 Å
O ×2 at 0.0026 0.2400 0.8677; neighbours 1 P at 1.58 Å, 2 Li at 2.03–2.33 Å, 1 Sn at 2.12 Å
O ×2 at 0.4727 0.2036 0.3727; neighbours 1 P at 1.50 Å, 3 Li at 1.99–2.08 Å
O ×2 at 0.3893 0.2003 0.8676; neighbours 2 P at 1.61 Å
O ×2 at 0.0986 0.3999 0.3036; neighbours 1 P at 1.50 Å, 3 Li at 1.93–2.11 Å
O ×2 at 0.4841 0.3354 0.0551; neighbours 1 P at 1.50 Å, 2 Li at 1.95–2.00 Å
O ×2 at 0.8354 0.2451 0.3472; neighbours 2 P at 1.60–1.62 Å
O ×2 at 0.6100 0.3788 0.7868; neighbours 1 P at 1.55 Å, 1 Li at 1.96 Å, 1 Sn at 2.16 Å
O ×2 at 0.9654 0.3101 0.5564; neighbours 1 P at 1.55 Å, 1 Sn at 2.07 Å, 1 Li at 2.11 Å
O ×2 at 0.2140 0.4970 0.9075; neighbours 1 P at 1.51 Å, 3 Li at 1.96–2.16 Å
O ×2 at 0.2854 0.4715 0.5674; neighbours 1 P at 1.50 Å, 2 Li at 1.97–2.01 Å
Volume 257.2 Å³ per formula unit, formation energy -2.451 eV/atom

### LiSnPO4
Space group Cc (No. 9), 84 atoms in the conventional cell
Cell: a = 10.495 Å, b = 14.686 Å, c = 9.052 Å, β = 124.61 °
Li ×4 at 0.4319 0.8481 0.8697; neighbours 4 O at 1.92–2.02 Å
Li ×4 at 0.7270 0.6429 0.7799; neighbours 4 O at 1.92–2.02 Å
Li ×4 at 0.8247 0.9545 0.5844; neighbours 4 O at 1.92–2.03 Å
Sn ×4 at 0.8798 0.8484 0.9300; neighbours 4 O at 2.20–2.50 Å
Sn ×4 at 0.9806 0.5528 0.7274; neighbours 4 O at 2.20–2.50 Å
Sn ×4 at 0.0783 0.8510 0.5323; neighbours 4 O at 2.21–2.50 Å
P ×4 at 0.6724 0.4654 0.9086; neighbours 4 O at 1.52–1.56 Å
P ×4 at 0.5575 0.8512 0.6393; neighbours 4 O at 1.53–1.56 Å
P ×4 at 0.7738 0.1349 0.7068; neighbours 4 O at 1.52–1.56 Å
O ×4 at 0.3777 0.7209 0.7710; neighbours 1 P at 1.55 Å, 1 Li at 2.01 Å, 1 Sn at 2.34 Å
O ×4 at 0.6377 0.5682 0.8731; neighbours 1 P at 1.54 Å, 1 Li at 1.92 Å, 1 Sn at 2.21 Å
O ×4 at 0.8259 0.4425 0.9267; neighbours 1 P at 1.56 Å, 1 Li at 2.02 Å, 1 Sn at 2.24 Å
O ×4 at 0.4721 0.9030 0.7069; neighbours 1 P at 1.54 Å, 1 Li at 1.92 Å, 1 Sn at 2.20 Å
O ×4 at 0.9400 0.6825 0.9485; neighbours 1 P at 1.53 Å, 1 Li at 1.95 Å, 1 Sn at 2.50 Å
O ×4 at 0.8483 0.0782 0.8833; neighbours 1 P at 1.56 Å, 1 Li at 2.03 Å, 1 Sn at 2.24 Å
O ×4 at 0.6547 0.7719 0.7708; neighbours 1 P at 1.56 Å, 1 Li at 2.02 Å, 1 Sn at 2.25 Å
O ×4 at 0.6842 0.9139 0.6567; neighbours 1 P at 1.55 Å, 1 Li at 2.01 Å, 1 Sn at 2.34 Å
O ×4 at 0.7139 0.5578 0.5983; neighbours 1 P at 1.55 Å, 1 Li at 2.01 Å, 1 Sn at 2.34 Å
O ×4 at 0.7904 0.0836 0.5698; neighbours 1 P at 1.54 Å, 1 Li at 1.92 Å, 1 Sn at 2.20 Å
O ×4 at 0.5351 0.5883 0.2587; neighbours 1 P at 1.52 Å, 1 Li at 1.95 Å, 1 Sn at 2.50 Å
O ×4 at 0.1037 0.6551 0.6217; neighbours 1 P at 1.52 Å, 1 Li at 1.95 Å, 1 Sn at 2.50 Å
Volume 95.7 Å³ per formula unit, formation energy -2.242 eV/atom

### Li14Sn9P16O56
Space group P1 (No. 1), 95 atoms in the conventional cell
Cell: a = 9.995 Å, b = 11.201 Å, c = 13.187 Å, α = 65.29 °, β = 70.69 °, γ = 80.71 °
Li: neighbours 3 to 5 O at 1.84–2.45 Å
Sn: neighbours 3 to 5 O at 2.09–2.87 Å
P: neighbours 4 O at 1.48–1.66 Å
O: neighbours 1 to 2 P at 1.48–1.66 Å, 0 to 2 Sn at 2.09–2.87 Å, 0 to 3 Li at 1.84–2.45 Å
Volume 1265.4 Å³ per formula unit, formation energy -2.354 eV/atom

### LiSnP2O7
Space group P1 (No. 1), 22 atoms in the conventional cell
Cell: a = 5.299 Å, b = 6.883 Å, c = 8.035 Å, α = 71.68 °, β = 86.27 °, γ = 89.66 °
Li ×1 at 0.3106 0.1884 0.0087; neighbours 4 O at 1.82–2.36 Å
Li ×1 at 0.7929 0.8797 0.5987; neighbours 4 O at 1.85–2.19 Å
Sn ×1 at 0.7908 0.2508 0.7393; neighbours 6 O at 2.20–2.85 Å
Sn ×1 at 0.1906 0.7610 0.2767; neighbours 6 O at 2.00–2.11 Å
P ×1 at 0.6900 0.0567 0.2020; neighbours 4 O at 1.48–1.61 Å
P ×1 at 0.3430 0.5763 0.6815; neighbours 4 O at 1.48–1.61 Å
P ×1 at 0.2644 0.9073 0.8189; neighbours 4 O at 1.50–1.59 Å
P ×1 at 0.7025 0.4397 0.2904; neighbours 4 O at 1.49–1.62 Å
O ×1 at 0.5988 0.6541 0.6042; neighbours 1 P at 1.48 Å, 1 Li at 1.85 Å, 1 Sn at 2.85 Å
O ×1 at 0.9027 0.9565 0.3179; neighbours 1 P at 1.53 Å, 1 Sn at 2.11 Å, 1 Li at 2.19 Å
O ×1 at 0.0485 0.0018 0.7076; neighbours 1 P at 1.51 Å, 1 Li at 1.98 Å, 1 Sn at 2.25 Å
O ×1 at 0.4700 0.5715 0.2475; neighbours 1 P at 1.52 Å, 1 Sn at 2.02 Å
O ×1 at 0.3262 0.3504 0.7800; neighbours 1 P at 1.51 Å, 1 Li at 1.82 Å, 1 Sn at 2.58 Å
O ×1 at 0.2140 0.9157 0.0093; neighbours 1 P at 1.55 Å, 1 Li at 1.95 Å, 1 Sn at 2.07 Å
O ×1 at 0.6984 0.2873 0.4688; neighbours 1 P at 1.49 Å, 1 Sn at 2.20 Å
O ×1 at 0.7047 0.3009 0.1612; neighbours 2 P at 1.61 Å
O ×1 at 0.5239 0.9855 0.7431; neighbours 1 P at 1.50 Å, 1 Li at 2.05 Å, 1 Sn at 2.31 Å
O ×1 at 0.7071 0.0293 0.0266; neighbours 1 P at 1.48 Å, 1 Sn at 2.35 Å, 1 Li at 2.36 Å
O ×1 at 0.9427 0.5692 0.2308; neighbours 1 P at 1.52 Å, 1 Sn at 2.00 Å
O ×1 at 0.1445 0.6404 0.5405; neighbours 1 P at 1.56 Å, 1 Sn at 2.02 Å
O ×1 at 0.2506 0.6712 0.8345; neighbours 2 P at 1.59–1.61 Å
O ×1 at 0.4226 0.9946 0.2906; neighbours 1 P at 1.54 Å, 1 Sn at 2.06 Å, 1 Li at 2.35 Å
Volume 138.8 Å³ per formula unit, formation energy -2.328 eV/atom

### Li9Sn3P8O29
Space group P1 (No. 1), 98 atoms in the conventional cell
Cell: a = 9.784 Å, b = 9.813 Å, c = 13.694 Å, α = 90.70 °, β = 91.14 °, γ = 119.47 °
Li: neighbours 4 to 5 O at 1.83–2.46 Å
Sn: neighbours 6 to 7 O at 2.00–2.90 Å
P: neighbours 4 O at 1.49–1.62 Å
O: neighbours 1 to 2 P at 1.49–1.62 Å, 0 to 3 Li at 1.83–2.46 Å, 0 to 1 Sn at 2.00–2.90 Å
Volume 572.0 Å³ per formula unit, formation energy -2.450 eV/atom

### Li3Sn2P3O12
Space group P2_1/c (No. 14), 80 atoms in the conventional cell
Cell: a = 8.534 Å, b = 8.777 Å, c = 15.100 Å, β = 122.00 °
Li ×4 at 0.8967 0.8849 0.8135; neighbours 4 O at 1.87–2.04 Å
Li ×4 at 0.9020 0.2713 0.7509; neighbours 4 O at 1.89–2.02 Å
Li ×4 at 0.5140 0.2336 0.3350; neighbours 4 O at 2.04–2.18 Å
Sn ×4 at 0.7944 0.9711 0.5685; neighbours 4 O at 2.06–2.72 Å
Sn ×4 at 0.3480 0.0619 0.0959; neighbours 6 O at 1.98–2.11 Å
P ×4 at 0.0727 0.7638 0.0208; neighbours 4 O at 1.49–1.56 Å
P ×4 at 0.7565 0.5859 0.6510; neighbours 4 O at 1.50–1.57 Å
P ×4 at 0.4390 0.9074 0.3280; neighbours 4 O at 1.52–1.56 Å
O ×4 at 0.0923 0.1303 0.0536; neighbours 1 P at 1.56 Å, 1 Li at 1.96 Å, 1 Sn at 2.01 Å
O ×4 at 0.7008 0.1469 0.6455; neighbours 1 P at 1.52 Å, 1 Li at 1.94 Å, 1 Sn at 2.31 Å
O ×4 at 0.9237 0.2756 0.8819; neighbours 1 P at 1.49 Å, 1 Li at 1.89 Å, 1 Sn at 2.72 Å
O ×4 at 0.4057 0.4585 0.3343; neighbours 1 P at 1.56 Å, 1 Sn at 2.00 Å, 1 Li at 2.18 Å
O ×4 at 0.0485 0.6284 0.9517; neighbours 1 P at 1.52 Å, 1 Sn at 2.06 Å
O ×4 at 0.3365 0.9972 0.2242; neighbours 1 P at 1.55 Å, 1 Li at 2.04 Å, 1 Sn at 2.07 Å
O ×4 at 0.8393 0.7286 0.7153; neighbours 1 P at 1.51 Å, 2 Li at 1.89–2.02 Å
O ×4 at 0.6635 0.6282 0.5328; neighbours 1 P at 1.57 Å, 1 Sn at 1.98 Å
O ×4 at 0.5719 0.0265 0.4064; neighbours 1 P at 1.53 Å, 1 Li at 2.04 Å, 1 Sn at 2.22 Å
O ×4 at 0.8940 0.4585 0.6831; neighbours 1 P at 1.50 Å, 2 Li at 1.87–1.92 Å
O ×4 at 0.2546 0.8455 0.0472; neighbours 1 P at 1.56 Å, 1 Sn at 2.04 Å, 1 Li at 2.07 Å
O ×4 at 0.5400 0.7658 0.3192; neighbours 1 P at 1.56 Å, 1 Sn at 2.11 Å, 1 Li at 2.14 Å
Volume 239.8 Å³ per formula unit, formation energy -2.387 eV/atom

### Li6Sn3P8O29
Space group P1 (No. 1), 92 atoms in the conventional cell
Cell: a = 9.692 Å, b = 9.730 Å, c = 13.850 Å, α = 91.26 °, β = 90.29 °, γ = 119.74 °
Li: neighbours 4 to 5 O at 1.84–2.37 Å
Sn: neighbours 6 O at 1.98–2.08 Å
P: neighbours 4 O at 1.46–1.61 Å
O: neighbours 1 to 2 P at 1.46–1.61 Å, 0 to 3 Li at 1.84–2.37 Å, 0 to 1 Sn at 1.98–2.08 Å
Volume 566.8 Å³ per formula unit, formation energy -2.464 eV/atom